## Lowest-energy products of mixtures of solids, 0 K (computed, from a machine-learned potential)

3 PdF2 + 2 Y = 3 Pd + 2 YF3
Formation energies (eV): PdF2 −3.736; Y 0.000; Pd 0.000; YF3 −17.974.
ΔE = 3×(0.000) + 2×(−17.974) − 3×(−3.736) − 2×(0.000) ≈ −24.74 ± 0.2 eV

Gd2S3 + 2 Pm = Gd + GdS + 2 PmS
Formation energies (eV): Gd2S3 −11.97; Pm 0.00; Gd 0.00; GdS −4.59; PmS −4.79.
ΔE = 1×(0.00) + 1×(−4.59) + 2×(−4.79) − 1×(−11.97) − 2×(0.00) = −2.20 ± 0.2 eV

MnTe + Ba = Mn + BaTe
Formation energies (eV): MnTe −1.18; Ba 0.00; Mn 0.00; BaTe −4.20.
ΔE = 1×(0.00) + 1×(−4.20) − 1×(−1.18) − 1×(0.00) = −3.02 ± 0.12 eV

OsTe2 + 2 Pr2Te3 = Os + 4 PrTe2
Formation energies (eV): OsTe2 −0.513; Pr2Te3 −8.603; Os 0.000; PrTe2 −4.520.
ΔE = 1×(0.000) + 4×(−4.520) − 1×(−0.513) − 2×(−8.603) ≈ −0.36 ± 0.5 eV

3 WTe2 + 4 Sm = 3 W + 2 Sm2Te3
Formation energies (eV): WTe2 −0.467; Sm 0.000; W 0.000; Sm2Te3 −8.409.
ΔE = 3×(0.000) + 2×(−8.409) − 3×(−0.467) − 4×(0.000) ≈ −15.42 ± 0.5 eV

Al2Se3 + SnSe: no products of lower energy found


EuI2 + 2 Rb ⟶ Eu + 2 RbI   -26 ± 2 kcal/mol
ErI3 + BI3: no products of lower energy found
PCl3 + LaCl3: no products of lower energy found
HfI4 + Sn: no products of lower energy found
Hg2Br2 + Eu ⟶ 2 Hg + EuBr2   -122 ± 2 kcal/mol
AcCl3 + U: no products of lower energy found


FeF2 + Ir: no products of lower energy found
InI3 + TbI3: no products of lower energy found
HgI2 + YI3: no products of lower energy found
FeBr2 + YbBr3: no products of lower energy found